## Crystal structures (calculated, from a machine-learned potential, ±6 kJ/mol per atom)

### Ac2IrNi
Space group Fm-3m (No. 225), 16 atoms in the conventional cell
Cell: a = 7.332 Å
Ac ×8 at 0.2500 0.7500 0.2500; neighbours 4 Ni at 3.18 Å, 4 Ir at 3.18 Å, 18 Ac at 3.67–5.18 Å
Ni ×4 at 0.0000 0.0000 0.0000; neighbours 8 Ac at 3.18 Å
Ir ×4 at 0.5000 0.5000 0.5000; neighbours 8 Ac at 3.18 Å
Volume 98.6 Å³ per formula unit, formation energy -106 kJ/mol

---

### Ac2IrPd
Space group Fm-3m (No. 225), 16 atoms in the conventional cell
Cell: a = 7.407 Å
Ac ×8 at 0.2500 0.7500 0.7500; neighbours 4 Pd at 3.21 Å, 4 Ir at 3.21 Å, 18 Ac at 3.70–5.24 Å
Ir ×4 at 0.0000 0.5000 0.5000; neighbours 8 Ac at 3.21 Å
Pd ×4 at 0.0000 0.0000 0.5000; neighbours 8 Ac at 3.21 Å
Volume 101.6 Å³ per formula unit, formation energy -222 kJ/mol

---

### Ac2IrRh
Space group Fm-3m (No. 225), 16 atoms in the conventional cell
Cell: a = 7.335 Å
Ac ×8 at 0.7500 0.2500 0.2500; neighbours 4 Ir at 3.18 Å, 4 Rh at 3.18 Å, 18 Ac at 3.67–5.19 Å
Ir ×4 at 0.0000 0.5000 0.0000; neighbours 8 Ac at 3.18 Å
Rh ×4 at 0.5000 0.5000 0.0000; neighbours 8 Ac at 3.18 Å
Volume 98.7 Å³ per formula unit, formation energy -160 kJ/mol

---

### K3Ac
Space group Cmcm (No. 63), 16 atoms in the conventional cell
Cell: a = 8.804 Å, b = 15.276 Å, c = 7.260 Å
K ×8 at 0.2542 0.5843 0.2500; neighbours 8 K at 4.33–4.48 Å, 4 Ac at 4.40 Å
K ×4 at 0.5000 0.8314 0.2500; neighbours 8 K at 4.35–4.46 Å, 4 Ac at 4.40 Å
Ac ×4 at 0.5000 0.6675 0.7500; neighbours 12 K at 4.40 Å
Volume 244.1 Å³ per formula unit, formation energy 164 kJ/mol

---

### KAc3
Space group Pm-3m (No. 221), 4 atoms in the conventional cell
Cell: a = 5.701 Å
K ×1 at 0.5000 0.5000 0.5000; neighbours 12 Ac at 4.03 Å
Ac ×3 at 0.0000 0.5000 0.0000; neighbours 4 K at 4.03 Å, 8 Ac at 4.03 Å
Volume 185.3 Å³ per formula unit, formation energy 129 kJ/mol

---

### LaAc3
Space group P6_3/mmc (No. 194), 8 atoms in the conventional cell
Cell: a = 7.887 Å, c = 6.326 Å
Ac ×6 at 0.8321 0.1679 0.7500; neighbours 4 La at 3.89–3.94 Å, 8 Ac at 3.91–3.97 Å
La ×2 at 0.6667 0.3333 0.2500; neighbours 12 Ac at 3.89–3.94 Å
Volume 170.4 Å³ per formula unit, formation energy 6 kJ/mol

* * *

## Crystal structures (±0.07 eV/atom)

LaAc3
Space group I4/mmm (No. 139), 8 atoms in the conventional cell
Cell: a = 5.529 Å, c = 11.053 Å
Ac ×4 at 0.0000 0.5000 0.2500; neighbours 4 La at 3.91 Å, 8 Ac at 3.91 Å
Ac ×2 at 0.0000 0.0000 0.5000; neighbours 8 Ac at 3.91 Å, 4 La at 3.91 Å
La ×2 at 0.0000 0.0000 0.0000; neighbours 12 Ac at 3.91 Å
Volume 169.0 Å³ per formula unit, formation energy 0.008 eV/atom

La3Ac
Space group I4/mmm (No. 139), 8 atoms in the conventional cell
Cell: a = 5.366 Å, c = 10.729 Å
Ac ×2 at 0.0000 0.0000 0.0000; neighbours 12 La at 3.79 Å, 4 Ac at 5.37 Å
La ×4 at 0.5000 0.0000 0.7500; neighbours 4 Ac at 3.79 Å, 8 La at 3.79 Å
La ×2 at 0.5000 0.5000 0.0000; neighbours 8 La at 3.79 Å, 4 Ac at 3.79 Å
Volume 154.5 Å³ per formula unit, formation energy 0.005 eV/atom

LiAcO3
Space group Pm-3m (No. 221), 5 atoms in the conventional cell
Cell: a = 3.871 Å
Li ×1 at 0.5000 0.5000 0.5000; neighbours 6 O at 1.94 Å
Ac ×1 at 0.0000 0.0000 0.0000; neighbours 12 O at 2.74 Å
O ×3 at 0.5000 0.5000 0.0000; neighbours 2 Li at 1.94 Å, 4 Ac at 2.74 Å
Volume 58.0 Å³ per formula unit, formation energy -2.131 eV/atom

LiAc2Pb
Space group Fm-3m (No. 225), 16 atoms in the conventional cell
Cell: a = 8.088 Å
Li ×4 at 0.5000 0.5000 0.0000; neighbours 8 Ac at 3.50 Å
Ac ×8 at 0.7500 0.2500 0.7500; neighbours 4 Pb at 3.50 Å, 4 Li at 3.50 Å, 6 Ac at 4.04 Å
Pb ×4 at 0.0000 0.5000 0.0000; neighbours 8 Ac at 3.50 Å
Volume 132.3 Å³ per formula unit, formation energy -0.354 eV/atom

Li2AcTl
Space group Fm-3m (No. 225), 16 atoms in the conventional cell
Cell: a = 7.216 Å
Li ×8 at 0.2500 0.2500 0.7500; neighbours 4 Ac at 3.12 Å, 4 Tl at 3.12 Å
Ac ×4 at 0.5000 0.5000 0.5000; neighbours 8 Li at 3.12 Å, 6 Tl at 3.61 Å, 12 Ac at 5.10 Å
Tl ×4 at 0.0000 0.0000 0.0000; neighbours 8 Li at 3.12 Å, 6 Ac at 3.61 Å
Volume 93.9 Å³ per formula unit, formation energy -0.275 eV/atom

Ac3Lu
Space group P6_3/mmc (No. 194), 8 atoms in the conventional cell
Cell: a = 7.767 Å, c = 6.164 Å
Ac ×6 at 0.1708 0.3416 0.2500; neighbours 4 Lu at 3.78–3.88 Å, 8 Ac at 3.79–3.98 Å
Lu ×2 at 0.3333 0.6667 0.7500; neighbours 12 Ac at 3.78–3.88 Å
Volume 161.0 Å³ per formula unit, formation energy 0.054 eV/atom

Ac3Lu
Space group I4/mmm (No. 139), 8 atoms in the conventional cell
Cell: a = 5.412 Å, c = 10.837 Å
Ac ×4 at 0.5000 0.0000 0.7500; neighbours 8 Ac at 3.83 Å, 4 Lu at 3.83 Å
Ac ×2 at 0.5000 0.5000 0.0000; neighbours 4 Lu at 3.83 Å, 8 Ac at 3.83 Å
Lu ×2 at 0.0000 0.0000 0.0000; neighbours 12 Ac at 3.83 Å
Volume 158.7 Å³ per formula unit, formation energy 0.061 eV/atom

Mg3Ac
Space group Fm-3m (No. 225), 16 atoms in the conventional cell
Cell: a = 7.640 Å
Ac ×4 at 0.0000 0.0000 0.5000; neighbours 14 Mg at 3.31–3.82 Å
Mg ×4 at 0.5000 0.0000 0.5000; neighbours 8 Mg at 3.31 Å, 6 Ac at 3.82 Å
Mg ×8 at 0.2500 0.2500 0.7500; neighbours 4 Mg at 3.31 Å, 4 Ac at 3.31 Å
Volume 111.5 Å³ per formula unit, formation energy -0.077 eV/atom